## Crystal structure (computed, from a machine-learned potential, ±1.2 kcal/mol per atom)

### Mg6NbSb
Space group Amm2 (No. 38), 16 atoms in the conventional cell
Cell: a = 5.044 Å, b = 6.264 Å, c = 10.595 Å
Mg ×4; neighbours 8 Mg at 3.05–3.20 Å, 2 Nb at 3.06–3.09 Å, 2 Sb at 3.15 Å
Mg ×2; neighbours 10 Mg at 3.05–3.11 Å, 2 Nb at 3.13 Å
Mg ×4; neighbours 2 Sb at 2.98–3.18 Å, 8 Mg at 3.05–3.21 Å, 2 Nb at 3.09 Å
Mg ×2; neighbours 10 Mg at 3.07–3.09 Å, 2 Sb at 3.13 Å
Nb ×2; neighbours 2 Sb at 3.01 Å, 10 Mg at 3.06–3.13 Å
Sb ×2; neighbours 10 Mg at 2.98–3.18 Å, 2 Nb at 3.01 Å
Volume 167.4 Å³ per formula unit, formation energy 6 kcal/mol

## Crystal structures

### YbCeS3
Space group Cmcm (No. 63), 20 atoms in the conventional cell
Cell: a = 3.878 Å, b = 12.562 Å, c = 9.430 Å
Yb ×4 at 0.0000 0.0000 0.0000
Ce ×4 at 0.0000 0.2530 0.7500
S ×8 at 0.0000 0.3577 0.0622
S ×4 at 0.5000 0.4136 0.7500
Volume 114.9 Å³ per formula unit, formation energy -265 kcal/mol

### Fe3B
Space group I-4 (No. 82), 32 atoms in the conventional cell
Cell: a = 8.571 Å, c = 4.248 Å
Fe ×8 at 0.8967 0.9140 0.7527
Fe ×8 at 0.4811 0.1395 0.5116
Fe ×8 at 0.7852 0.8160 0.2619
B ×8 at 0.4675 0.2069 0.0153
Volume 39.0 Å³ per formula unit, formation energy -13 kcal/mol
Same arrangement of atoms: Co3P, Fe3P, Ta3Ge, Mn3P

### YMoC2
Space group Pnma (No. 62), 16 atoms in the conventional cell
Cell: a = 5.667 Å, b = 3.363 Å, c = 10.758 Å
Y ×4 at 0.5865 0.7500 0.3625
Mo ×4 at 0.9021 0.7500 0.6094
C ×4 at 0.6597 0.7500 0.7468
C ×4 at 0.2252 0.7500 0.4858
Volume 51.3 Å³ per formula unit, formation energy -33 kcal/mol